Crystal structures (computed, machine-learned potential, ±5 kJ/mol per atom)

### HoPdTl
Space group P-62m (No. 189), 9 atoms in the conventional cell
Cell: a = 7.731 Å, c = 3.703 Å
Ho ×3 at 0.6011 0.0000 0.0000; neighbours 5 Pd at 3.00–3.08 Å, 6 Tl at 3.16–3.29 Å, 6 Ho at 3.70–4.10 Å
Tl ×3 at 0.2700 0.0000 0.5000; neighbours 4 Pd at 2.79–2.85 Å, 6 Ho at 3.16–3.29 Å, 2 Tl at 3.62 Å
Pd ×2 at 0.3333 0.6667 0.5000; neighbours 3 Tl at 2.85 Å, 6 Ho at 3.00 Å
Pd ×1 at 0.0000 0.0000 0.0000; neighbours 6 Tl at 2.79 Å, 3 Ho at 3.08 Å
Volume 63.9 Å³ per formula unit, formation energy -235 kJ/mol

---

### HoPd2Zn
Space group Fm-3m (No. 225), 16 atoms in the conventional cell
Cell: a = 6.509 Å
Ho ×4 at 0.5000 0.5000 0.5000; neighbours 8 Pd at 2.82 Å, 6 Zn at 3.25 Å, 12 Ho at 4.60 Å
Zn ×4 at 0.0000 0.0000 0.0000; neighbours 8 Pd at 2.82 Å, 6 Ho at 3.25 Å
Pd ×8 at 0.2500 0.2500 0.2500; neighbours 4 Ho at 2.82 Å, 4 Zn at 2.82 Å, 6 Pd at 3.25 Å
Volume 69.0 Å³ per formula unit, formation energy -306 kJ/mol